# Relaxed crystal structure (computed, from a machine-learned potential, ±0.05 eV/atom)

### Na2Al3H2P3O14
Space group P2_12_12_1 (No. 19), 96 atoms in the conventional cell
Cell: a = 8.429 Å, b = 8.439 Å, c = 14.269 Å
Na ×4; neighbours 7 O at 2.29–3.00 Å
Na ×4; neighbours 6 O at 2.29–2.68 Å
Al ×4; neighbours 6 O at 1.87–1.90 Å
Al ×4; neighbours 5 O at 1.78–1.87 Å
Al ×4; neighbours 5 O at 1.79–1.85 Å
P ×4; neighbours 4 O at 1.53–1.54 Å
P ×4; neighbours 4 O at 1.53 Å
P ×4; neighbours 4 O at 1.52–1.54 Å
H ×4; neighbours 1 O at 0.96 Å
H ×4; neighbours 1 O at 0.96 Å
O ×4; neighbours 1 P at 1.53 Å, 1 Al at 1.90 Å, 1 Na at 2.54 Å
O ×4; neighbours 1 P at 1.52 Å, 1 Al at 1.89 Å, 1 Na at 2.32 Å
O ×4; neighbours 1 H at 0.96 Å, 2 Al at 1.80–1.87 Å
O ×4; neighbours 1 H at 0.96 Å, 2 Al at 1.84–1.87 Å
O ×4; neighbours 1 P at 1.54 Å, 1 Al at 1.90 Å, 2 Na at 2.60–2.68 Å
O ×4; neighbours 1 P at 1.53 Å, 1 Al at 1.78 Å, 1 Na at 2.53 Å
O ×4; neighbours 1 P at 1.53 Å, 1 Al at 1.82 Å, 1 Na at 2.29 Å
O ×4; neighbours 1 P at 1.53 Å, 1 Al at 1.88 Å, 1 Na at 2.29 Å
O ×4; neighbours 1 P at 1.54 Å, 1 Al at 1.85 Å, 2 Na at 2.68–3.00 Å
O ×4; neighbours 1 P at 1.54 Å, 1 Al at 1.87 Å, 1 Na at 2.37 Å
O ×4; neighbours 1 P at 1.53 Å, 1 Al at 1.85 Å
O ×4; neighbours 1 P at 1.54 Å, 1 Al at 1.83 Å, 1 Na at 2.44 Å
O ×4; neighbours 1 P at 1.53 Å, 1 Al at 1.82 Å, 1 Na at 2.63 Å
O ×4; neighbours 1 P at 1.54 Å, 1 Al at 1.79 Å, 1 Na at 2.70 Å
Volume 253.7 Å³ per formula unit, formation energy -2.730 eV/atom